Crystal structure (calculated, ±0.05 eV/atom)

Ti2MoCo
Space group Fm-3m (No. 225), 16 atoms in the conventional cell
Cell: a = 6.122 Å
Ti ×8; neighbours 4 Mo at 2.65 Å, 4 Co at 2.65 Å, 6 Ti at 3.06 Å
Co ×4; neighbours 8 Ti at 2.65 Å, 6 Mo at 3.06 Å
Mo ×4; neighbours 8 Ti at 2.65 Å, 6 Co at 3.06 Å
Volume 57.4 Å³ per formula unit, formation energy -0.226 eV/atom
Same arrangement of atoms: YbAu2Zn, Li2AuTl, Hf2TcPd, Ta2WRu